# Relaxed crystal structures (calculated, ±1.2 kcal/mol per atom)

YVB4
Space group Pbam (No. 55), 24 atoms in the conventional cell
Cell: a = 5.984 Å, b = 11.587 Å, c = 3.446 Å
Y ×4 at 0.1245 0.8485 0.5000; neighbours 14 B at 2.62–2.76 Å, 4 V at 3.08–3.11 Å, 5 Y at 3.45–3.81 Å
V ×4 at 0.1275 0.5829 0.5000; neighbours 10 B at 2.29–2.32 Å, 3 V at 2.45–3.45 Å, 4 Y at 3.08–3.11 Å
B ×4 at 0.2867 0.6856 0.0000; neighbours 3 B at 1.82–1.85 Å, 2 V at 2.30 Å, 4 Y at 2.69–2.73 Å
B ×4 at 0.3645 0.5324 0.0000; neighbours 3 B at 1.76–1.83 Å, 2 V at 2.31 Å, 4 Y at 2.70–2.74 Å
B ×4 at 0.3856 0.9527 0.0000; neighbours 3 B at 1.75 Å, 4 V at 2.29 Å, 2 Y at 2.62 Å
B ×4 at 0.4770 0.8077 0.0000; neighbours 3 B at 1.77–1.85 Å, 2 V at 2.32 Å, 4 Y at 2.65–2.76 Å
Volume 59.7 Å³ per formula unit, formation energy -104 kcal/mol

HoPS4
Space group I4_1/acd (No. 142), 96 atoms in the conventional cell, origin choice 2
Cell: a = 10.603 Å, c = 18.888 Å
Ho ×8 at 0.5000 0.7500 0.3750; neighbours 8 S at 2.78–2.98 Å
Ho ×8 at 0.5000 0.7500 0.1250; neighbours 8 S at 2.87 Å
P ×16 at 0.0372 0.0000 0.2500; neighbours 4 S at 2.03 Å
S ×32 at 0.0871 0.6121 0.9964; neighbours 1 P at 2.03 Å, 2 Ho at 2.87–2.98 Å
S ×32 at 0.2546 0.3186 0.0894; neighbours 1 P at 2.03 Å, 2 Ho at 2.78–2.88 Å
Volume 132.7 Å³ per formula unit, formation energy -171 kcal/mol

FeTi2Se4
Space group C2/m (No. 12), 14 atoms in the conventional cell
Cell: a = 13.438 Å, b = 3.554 Å, c = 6.266 Å, β = 117.36 °
Ti ×4 at 0.2491 0.5000 0.7241; neighbours 6 Se at 2.53–2.64 Å
Fe ×2 at 0.0000 0.0000 0.0000; neighbours 6 Se at 2.53–2.57 Å
Se ×4 at 0.1284 0.5000 0.9589; neighbours 2 Fe at 2.57 Å, 3 Ti at 2.61–2.64 Å
Se ×4 at 0.3850 0.5000 0.5474; neighbours 1 Fe at 2.53 Å, 3 Ti at 2.53 Å
Volume 132.9 Å³ per formula unit, formation energy -172 kcal/mol